# Relaxed crystal structure (computed, ±0.03 eV per atom)

### Na2SnCPO7
Space group P2_1/m (No. 11), 24 atoms in the conventional cell
Cell: a = 5.303 Å, b = 6.651 Å, c = 9.212 Å, β = 91.23 °
Na ×4 at 0.7375 0.4905 0.2819
Sn ×2 at 0.1860 0.7500 0.1281
P ×2 at 0.2686 0.2500 0.0933
C ×2 at 0.2476 0.7500 0.4103
O ×2 at 0.7267 0.2500 0.4562
O ×2 at 0.0284 0.7500 0.3418
O ×2 at 0.4389 0.7500 0.3215
O ×4 at 0.1373 0.0656 0.1602
O ×2 at 0.7886 0.7500 0.0738
O ×2 at 0.5505 0.2500 0.1228
Volume 162.4 Å³ per formula unit, formation energy -24.28 eV per formula unit

# Relaxed crystal structures (±0.07 eV/atom)

### V2O3
Space group P-1 (No. 2), 30 atoms in the conventional cell
Cell: a = 3.017 Å, b = 7.479 Å, c = 12.960 Å, α = 98.71 °, β = 90.85 °, γ = 90.74 °
V ×2 at 0.7535 0.1885 0.0161
V ×2 at 0.7556 0.5465 0.1144
V ×2 at 0.2414 0.1720 0.2170
V ×2 at 0.2315 0.8199 0.2801
V ×2 at 0.7467 0.4956 0.3995
V ×2 at 0.7484 0.1289 0.4302
O ×2 at 0.2526 0.3816 0.0273
O ×2 at 0.2629 0.7257 0.1316
O ×2 at 0.2576 0.0519 0.0743
O ×2 at 0.7606 0.3131 0.1733
O ×2 at 0.7456 0.6467 0.2876
O ×2 at 0.7272 0.0147 0.2694
O ×2 at 0.2578 0.2988 0.3623
O ×2 at 0.2409 0.9540 0.4248
O ×2 at 0.2427 0.6322 0.4733
Volume 48.2 Å³ per formula unit, formation energy -2.511 eV/atom

### Cs2Th2P2Se13
Space group Pbca (No. 61), 152 atoms in the conventional cell
Cell: a = 11.822 Å, b = 14.506 Å, c = 26.834 Å
Cs ×8 at 0.2434 0.0048 0.5607
Cs ×8 at 0.7026 0.2830 0.8094
Th ×8 at 0.2877 0.0165 0.8300
Th ×8 at 0.2876 0.2474 0.9198
P ×8 at 0.0512 0.0115 0.7404
P ×8 at 0.5549 0.2584 0.9881
Se ×8 at 0.4643 0.1262 0.9706
Se ×8 at 0.4571 0.1415 0.7776
Se ×8 at 0.1840 0.2095 0.8225
Se ×8 at 0.1740 0.8288 0.8190
Se ×8 at 0.1941 0.0504 0.9298
Se ×8 at 0.3363 0.9314 0.9285
Se ×8 at 0.4783 0.1334 0.8737
Se ×8 at 0.2290 0.0252 0.7185
Se ×8 at 0.4745 0.8921 0.7959
Se ×8 at 0.0368 0.2295 0.9304
Se ×8 at 0.2345 0.2499 0.0322
Se ×8 at 0.0348 0.0091 0.8223
Se ×8 at 0.4752 0.3744 0.9497
Volume 575.2 Å³ per formula unit, formation energy -1.055 eV/atom

### ZrNF5
Space group P2_1/c (No. 14), 28 atoms in the conventional cell
Cell: a = 8.687 Å, b = 6.540 Å, c = 7.527 Å, β = 109.42 °
Zr ×4 at 0.3804 0.6341 0.7999
N ×4 at 0.0284 0.4180 0.0353
F ×4 at 0.1586 0.5622 0.7107
F ×4 at 0.6100 0.6178 0.0248
F ×4 at 0.3277 0.7853 0.0148
F ×4 at 0.4936 0.5800 0.3012
F ×4 at 0.1603 0.4708 0.1921
Volume 100.8 Å³ per formula unit, formation energy -2.738 eV/atom

### ThSiGe
Space group Imma (No. 74), 12 atoms in the conventional cell
Cell: a = 4.046 Å, b = 4.101 Å, c = 15.407 Å
Th ×4 at 0.0000 0.7500 0.8806
Si ×4 at 0.5000 0.2500 0.9636
Ge ×4 at 0.5000 0.2500 0.8013
Volume 63.9 Å³ per formula unit, formation energy -0.604 eV/atom

### Li2Mn3FeO8
Space group P4_332 (No. 212), 56 atoms in the conventional cell
Cell: a = 8.170 Å
Li ×8 at 0.5014 0.5014 0.5014
Mn ×12 at 0.6213 0.6287 0.1250
Fe ×4 at 0.6250 0.3750 0.8750
O ×24 at 0.6045 0.6215 0.8906
O ×8 at 0.6144 0.1144 0.3856
Volume 136.3 Å³ per formula unit, formation energy -2.025 eV/atom

### Cu3B7ClO13
Space group Pca2_1 (No. 29), 96 atoms in the conventional cell
Cell: a = 8.457 Å, b = 8.408 Å, c = 11.920 Å
Cu ×4 at 0.7568 0.7506 0.3882
Cu ×4 at 0.0117 0.0249 0.1554
Cu ×4 at 0.5101 0.5234 0.1568
B ×4 at 0.5929 0.2515 0.4780
B ×4 at 0.7474 0.4051 0.3248
B ×4 at 0.5462 0.2498 0.0056
B ×4 at 0.7448 0.2544 0.1523
B ×4 at 0.9989 0.0015 0.4042
B ×4 at 0.7453 0.0962 0.3239
B ×4 at 0.5016 0.5039 0.4040
Cl ×4 at 0.2282 0.2480 0.1636
O ×4 at 0.6704 0.5306 0.3859
O ×4 at 0.5501 0.0894 0.5017
O ×4 at 0.8604 0.3319 0.0800
O ×4 at 0.7322 0.2499 0.3949
O ×4 at 0.6673 0.3756 0.2198
O ×4 at 0.3307 0.0235 0.3866
O ×4 at 0.6214 0.1672 0.0885
O ×4 at 0.8259 0.1379 0.2218
O ×4 at 0.5412 0.4121 0.0093
O ×4 at 0.9667 0.6634 0.4223
O ×4 at 0.9131 0.4386 0.3078
O ×4 at 0.5842 0.0447 0.3033
O ×4 at 0.0395 0.1703 0.4260
Volume 211.9 Å³ per formula unit, formation energy -2.261 eV/atom